## Relaxed crystal structures (calculated, ±5 kJ/mol per atom)

Cu2S
Space group Imm2 (No. 44), 6 atoms in the conventional cell
Cell: a = 3.735 Å, b = 6.039 Å, c = 4.051 Å
Cu ×4 at 0.0000 0.7118 0.6076; neighbours 3 S at 2.23–2.35 Å
S ×2 at 0.5000 0.5000 0.4533; neighbours 6 Cu at 2.23–2.35 Å
Volume 45.7 Å³ per formula unit, formation energy -70 kJ/mol

---

SrAg
Space group Pnma (No. 62), 40 atoms in the conventional cell
Cell: a = 41.252 Å, b = 4.745 Å, c = 6.339 Å
Sr ×4 at 0.1360 0.7500 0.8672; neighbours 7 Ag at 3.33–3.44 Å, 10 Sr at 4.09–4.75 Å
Sr ×4 at 0.8360 0.7500 0.6261; neighbours 7 Ag at 3.33–3.44 Å, 10 Sr at 4.09–4.75 Å
Sr ×4 at 0.4361 0.7500 0.6314; neighbours 7 Ag at 3.34–3.44 Å, 10 Sr at 4.12–4.75 Å
Sr ×4 at 0.7640 0.2500 0.8902; neighbours 7 Ag at 3.34–3.43 Å, 10 Sr at 4.12–4.75 Å
Sr ×4 at 0.4641 0.2500 0.1318; neighbours 7 Ag at 3.34–3.43 Å, 10 Sr at 4.12–4.75 Å
Ag ×4 at 0.1070 0.7500 0.3758; neighbours 2 Ag at 2.90 Å, 7 Sr at 3.34–3.44 Å
Ag ×4 at 0.9930 0.2500 0.8763; neighbours 2 Ag at 2.90 Å, 7 Sr at 3.34–3.43 Å
Ag ×4 at 0.8070 0.7500 0.1346; neighbours 2 Ag at 2.90 Å, 7 Sr at 3.34–3.44 Å
Ag ×4 at 0.2071 0.7500 0.6176; neighbours 2 Ag at 2.90 Å, 7 Sr at 3.33–3.43 Å
Ag ×4 at 0.0929 0.2500 0.6234; neighbours 2 Ag at 2.90 Å, 7 Sr at 3.33–3.44 Å
Volume 62.0 Å³ per formula unit, formation energy -48 kJ/mol

---

Li2Fe2Si3O9
Space group P3_2 (No. 145), 96 atoms in the conventional cell
Cell: a = 9.987 Å, c = 11.974 Å
Li ×3 at 0.8150 0.3409 0.1675; neighbours 4 O at 1.95–2.15 Å
Li ×3 at 0.8642 0.0849 0.0161; neighbours 5 O at 1.86–2.42 Å
Li ×3 at 0.8354 0.3456 0.6687; neighbours 5 O at 2.05–2.38 Å
Li ×3 at 0.9854 0.6024 0.7879; neighbours 5 O at 1.94–2.41 Å
Fe ×3 at 0.0043 0.1916 0.4911; neighbours 5 O at 1.96–2.36 Å
Fe ×3 at 0.0050 0.6724 0.2493; neighbours 6 O at 2.04–2.49 Å
Fe ×3 at 0.0300 0.6661 0.0050; neighbours 6 O at 2.08–2.20 Å
Fe ×3 at 0.1659 0.4899 0.8465; neighbours 6 O at 2.03–2.31 Å
Si ×3 at 0.8004 0.2809 0.9191; neighbours 4 O at 1.59–1.64 Å
Si ×3 at 0.9598 0.1420 0.7666; neighbours 4 O at 1.61–1.64 Å
Si ×3 at 0.8473 0.8261 0.8871; neighbours 4 O at 1.58–1.64 Å
Si ×3 at 0.8522 0.3632 0.4244; neighbours 4 O at 1.60–1.65 Å
Si ×3 at 0.2967 0.8359 0.4527; neighbours 4 O at 1.61–1.65 Å
Si ×3 at 0.1482 0.5353 0.5788; neighbours 4 O at 1.60–1.66 Å
O ×3 at 0.7765 0.1779 0.4231; neighbours 1 Si at 1.61 Å, 3 Fe at 2.10–2.49 Å
O ×3 at 0.7339 0.2061 0.0379; neighbours 1 Si at 1.59 Å, 4 Li at 1.94–2.19 Å
O ×3 at 0.8608 0.1713 0.8626; neighbours 2 Si at 1.64 Å, 1 Li at 2.04 Å
O ×3 at 0.7986 0.0214 0.2108; neighbours 1 Si at 1.62 Å, 2 Li at 2.08–2.42 Å, 2 Fe at 2.10–2.23 Å
O ×3 at 0.7424 0.8827 0.4570; neighbours 1 Si at 1.61 Å, 3 Fe at 2.20–2.30 Å
O ×3 at 0.6888 0.6894 0.8301; neighbours 2 Si at 1.64–1.65 Å, 1 Li at 2.02 Å
O ×3 at 0.8988 0.1478 0.6423; neighbours 1 Si at 1.62 Å, 2 Fe at 2.03–2.16 Å, 1 Li at 2.38 Å
O ×3 at 0.8157 0.8798 0.0033; neighbours 1 Si at 1.58 Å, 1 Li at 1.86 Å, 1 Fe at 1.96 Å
O ×3 at 0.9125 0.9640 0.7929; neighbours 2 Si at 1.63–1.64 Å, 1 Li at 2.28 Å
O ×3 at 0.7444 0.3954 0.5115; neighbours 2 Si at 1.64 Å, 2 Li at 2.15–2.25 Å
O ×3 at 0.8671 0.4564 0.3123; neighbours 1 Si at 1.60 Å, 2 Li at 2.00–2.33 Å, 1 Fe at 2.04 Å
O ×3 at 0.9327 0.4570 0.9107; neighbours 1 Si at 1.59 Å, 1 Li at 1.95 Å, 2 Fe at 2.13–2.31 Å
O ×3 at 0.0174 0.4151 0.4876; neighbours 2 Si at 1.65–1.66 Å, 1 Fe at 2.17 Å
O ×3 at 0.2182 0.7933 0.3309; neighbours 1 Si at 1.61 Å, 2 Fe at 2.03–2.09 Å
O ×3 at 0.0661 0.4932 0.6992; neighbours 1 Si at 1.61 Å, 2 Li at 1.96–2.05 Å, 1 Fe at 2.04 Å
O ×3 at 0.1853 0.7064 0.5425; neighbours 2 Si at 1.62 Å
O ×3 at 0.1353 0.6060 0.1292; neighbours 1 Si at 1.62 Å, 3 Fe at 2.08–2.25 Å
O ×3 at 0.2166 0.7076 0.8992; neighbours 1 Si at 1.60 Å, 2 Fe at 2.07–2.12 Å, 1 Li at 2.41 Å
Volume 172.4 Å³ per formula unit, formation energy -3997 kJ/mol

---

Cs3GeSe3
Space group C2/c (No. 15), 56 atoms in the conventional cell
Cell: a = 16.123 Å, b = 13.431 Å, c = 9.542 Å, β = 97.10 °
Cs ×8 at 0.2242 0.9795 0.2019; neighbours 6 Se at 3.48–3.86 Å
Cs ×8 at 0.4063 0.7952 0.8780; neighbours 7 Se at 3.61–4.20 Å
Cs ×4 at 0.5000 0.0916 0.7500; neighbours 6 Se at 3.48–3.72 Å
Cs ×4 at 0.5000 0.5799 0.2500; neighbours 6 Se at 3.54–3.64 Å
Ge ×8 at 0.3218 0.2434 0.9606; neighbours 3 Se at 2.36–2.38 Å, 1 Ge at 2.53 Å
Se ×8 at 0.3159 0.2613 0.7117; neighbours 1 Ge at 2.38 Å, 6 Cs at 3.55–3.74 Å
Se ×8 at 0.3802 0.0856 0.0297; neighbours 1 Ge at 2.38 Å, 7 Cs at 3.48–4.20 Å
Se ×8 at 0.4097 0.3685 0.0697; neighbours 1 Ge at 2.36 Å, 6 Cs at 3.54–3.76 Å
Volume 256.3 Å³ per formula unit, formation energy -815 kJ/mol

---

ErOs2
Space group P6_3/mmc (No. 194), 12 atoms in the conventional cell
Cell: a = 5.269 Å, c = 8.722 Å
Er ×4 at 0.3333 0.6667 0.4345; neighbours 12 Os at 3.09–3.12 Å, 4 Er at 3.22–3.25 Å
Os ×2 at 0.0000 0.0000 0.5000; neighbours 6 Os at 2.69 Å, 6 Er at 3.10 Å
Os ×6 at 0.8282 0.1718 0.2500; neighbours 6 Os at 2.55–2.72 Å, 6 Er at 3.09–3.12 Å
Volume 52.4 Å³ per formula unit, formation energy -95 kJ/mol
Same arrangement of atoms: HoMn2, Be2V, ZrRe2, LuTc2

---

Er6V4Al43
Space group P6_3/mcm (No. 193), 106 atoms in the conventional cell
Cell: a = 10.886 Å, c = 17.553 Å
Er ×12 at 0.0000 0.4703 0.0958; neighbours 15 Al at 3.03–3.43 Å, 1 Er at 3.43 Å, 1 V at 3.49 Å
Al ×12 at 0.5963 0.4510 0.2500; neighbours 1 V at 2.64 Å, 7 Al at 2.74–2.82 Å, 2 Er at 3.03 Å
Al ×12 at 0.0000 0.8435 0.6153; neighbours 2 V at 2.65 Å, 9 Al at 2.70–2.95 Å, 1 Er at 3.43 Å
Al ×12 at 0.4941 0.2470 0.0000; neighbours 6 Al at 2.71–2.82 Å, 4 Er at 3.07–3.35 Å
Al ×6 at 0.0000 0.8536 0.2500; neighbours 2 V at 2.53 Å, 10 Al at 2.76–2.88 Å
Al ×8 at 0.6667 0.3333 0.1263; neighbours 9 Al at 2.69–2.82 Å, 3 Er at 3.20 Å
Al ×12 at 0.0000 0.7466 0.0294; neighbours 9 Al at 2.71–2.95 Å, 1 V at 2.81 Å, 2 Er at 3.23 Å
Al ×24 at 0.3932 0.2341 0.1639; neighbours 1 V at 2.68 Å, 8 Al at 2.69–3.02 Å, 2 Er at 3.03–3.28 Å
V ×2 at 0.0000 0.0000 0.0000; neighbours 12 Al at 2.65–2.81 Å
V ×6 at 0.0000 0.2685 0.2500; neighbours 10 Al at 2.53–2.68 Å, 2 Er at 3.49 Å
Volume 900.7 Å³ per formula unit, formation energy -1702 kJ/mol
Same arrangement of atoms: Nd6V4Al43, Tb6V4Al43, Ho6V4Al43, Er6Cr4Al43